# Reaction energies between solids at 0 K (computed, from a machine-learned potential)

2 Na3N + 3 MgO -> 3 Na2O + Mg3N2   -6 ± 11 kcal/mol
3 K2Te + Sc2S3 -> 3 K2S + Sc2Te3   76 ± 10 kcal/mol
3 CaO + Al2S3 -> 3 CaS + Al2O3   -135 ± 6 kcal/mol

Sc2O3 + Lu2S3 = Sc2S3 + Lu2O3   0.67 ± 0.2 eV
2 CsBr + BaO = Cs2O + BaBr2   2.76 ± 0.1 eV
2 Al2S3 + 3 HfF4 = 4 AlF3 + 3 HfS2   -5.24 ± 0.6 eV
3 Rb2S + 2 ScF3 = 6 RbF + Sc2S3   -0.58 ± 0.4 eV